Reactions of solids, 0 K (calculated, machine-learned potential)

3 SrTe + 2 ScI3 → 3 SrI2 + Sc2Te3   -221 ± 40 kJ/mol
3 CdO + 2 LuBr3 → 3 CdBr2 + Lu2O3   -526 ± 20 kJ/mol
3 BaCl2 + 2 NdI3 → 3 BaI2 + 2 NdCl3   -123 ± 12 kJ/mol
3 CsBr + LaI3 → 3 CsI + LaBr3   -56 ± 7 kJ/mol
2 Ga2S3 + 3 ZrI4 → 4 GaI3 + 3 ZrS2   -81 ± 60 kJ/mol
3 BaO + 2 YCl3 → 3 BaCl2 + Y2O3   -825 ± 20 kJ/mol
4 KI + ZrF4 → 4 KF + ZrI4   463 ± 9 kJ/mol
Na2S + MgBr2 → 2 NaBr + MgS   -163 ± 13 kJ/mol